## CaPrE2O6, E = Ti, Mn, Co and Ni, space group Pmn2_1 (No. 31) (calculated, ±0.03 eV/atom)

{"compound": "CaPrTi2O6", "a (Å)": "7.705", "b (Å)": "5.497", "c (Å)": "5.425", "volume per formula unit (Å³)": "114.9", "E–O distance (Å)": "1.97", "energy of formation (eV/atom)": "-3.494"}
{"compound": "CaPrMn2O6", "a (Å)": "7.569", "b (Å)": "5.388", "c (Å)": "5.353", "volume per formula unit (Å³)": "109.2", "E–O distance (Å)": "1.93", "energy of formation (eV/atom)": "-2.790"}
{"compound": "CaPrCo2O6", "a (Å)": "7.372", "b (Å)": "5.349", "c (Å)": "5.181", "volume per formula unit (Å³)": "102.2", "E–O distance (Å)": "1.90", "energy of formation (eV/atom)": "-2.268"}
{"compound": "CaPrNi2O6", "a (Å)": "7.438", "b (Å)": "5.362", "c (Å)": "5.252", "volume per formula unit (Å³)": "104.7", "E–O distance (Å)": "1.91", "energy of formation (eV/atom)": "-2.164"}

## Pr4RCd, R = Ni, Pd and Pt, space group F-43m (No. 216) (±0.05 eV/atom)

compound  a (Å)   volume per formula unit (Å³)  R–Pr distance (Å)  formation energy from the elements (eV/atom)
Pr4NiCd   13.798  164.2                         2.86               −0.261
Pr4PdCd   13.986  171.0                         2.92               −0.410
Pr4PtCd   13.997  171.4                         2.91               −0.536

## Crystal structures (±1.2 kcal/mol per atom)

PrCd
Space group Pm-3m (No. 221), 2 atoms in the conventional cell
Cell: a = 3.815 Å
Pr ×1 at 0.0000 0.0000 0.0000
Cd ×1 at 0.5000 0.5000 0.5000
Volume 55.5 Å³ per formula unit, formation energy −16 kcal/mol

GdPtBi
Space group F-43m (No. 216), 12 atoms in the conventional cell
Cell: a = 6.662 Å
Gd ×4 at 0.0000 0.5000 0.0000
Bi ×4 at 0.0000 0.5000 0.5000
Pt ×4 at 0.2500 0.7500 0.7500
Volume 73.9 Å³ per formula unit, formation energy −75 kcal/mol

PmDyHg2
Space group Fm-3m (No. 225), 16 atoms in the conventional cell
Cell: a = 7.396 Å
Pm ×4 at 0.5000 0.5000 0.5000
Dy ×4 at 0.0000 0.0000 0.0000
Hg ×8 at 0.2500 0.7500 0.2500
Volume 101.1 Å³ per formula unit, formation energy −59 kcal/mol

AgP15
Space group P-1 (No. 2), 32 atoms in the conventional cell
Cell: a = 6.892 Å, b = 8.924 Å, c = 11.030 Å, α = 99.87 °, β = 99.92 °, γ = 105.43 °
Ag ×2 at 0.3222 0.7240 0.4950
P ×2 at 0.9642 0.5697 0.8342
P ×2 at 0.9452 0.9987 0.6482
P ×2 at 0.9147 0.7736 0.2108
P ×2 at 0.8753 0.5512 0.6323
P ×2 at 0.7755 0.8833 0.7750
P ×2 at 0.7465 0.6855 0.3490
P ×2 at 0.6810 0.4970 0.9075
P ×2 at 0.6701 0.8252 0.0688
P ×2 at 0.6209 0.6512 0.6415
P ×2 at 0.6130 0.2373 0.8599
P ×2 at 0.5373 0.8371 0.3447
P ×2 at 0.4411 0.5489 0.7717
P ×2 at 0.3058 0.9236 0.8563
P ×2 at 0.2319 0.9218 0.6509
P ×2 at 0.0139 0.8263 0.9096
Volume 313.6 Å³ per formula unit, formation energy 0 kcal/mol

Li9Co5Mn2O16
Space group Cm (No. 8), 64 atoms in the conventional cell
Cell: a = 18.926 Å, b = 2.819 Å, c = 9.866 Å, β = 94.24 °
Li ×2 at 0.6402 0.0000 0.9345
Li ×2 at 0.8587 0.0000 0.8165
Li ×2 at 0.6317 0.5000 0.6930
Li ×2 at 0.8676 0.5000 0.5638
Li ×2 at 0.6293 0.0000 0.4376
Li ×2 at 0.8689 0.0000 0.3106
Li ×2 at 0.6329 0.5000 0.1892
Li ×2 at 0.8704 0.5000 0.0633
Li ×2 at 0.7495 0.5000 0.8752
Mn ×2 at 0.5014 0.5000 0.9957
Mn ×2 at 0.9985 0.0000 0.5012
Co ×2 at 0.9989 0.5000 0.7484
Co ×2 at 0.7482 0.0000 0.6291
Co ×2 at 0.7497 0.5000 0.3760
Co ×2 at 0.5017 0.0000 0.2491
Co ×2 at 0.7520 0.0000 0.1224
O ×2 at 0.5591 0.0000 0.0719
O ×2 at 0.8096 0.0000 0.9834
O ×2 at 0.5529 0.5000 0.8350
O ×2 at 0.8049 0.5000 0.7075
O ×2 at 0.5521 0.0000 0.5914
O ×2 at 0.8034 0.0000 0.4660
O ×2 at 0.5585 0.5000 0.3589
O ×2 at 0.8049 0.5000 0.2206
O ×2 at 0.6898 0.0000 0.7678
O ×2 at 0.9450 0.0000 0.6596
O ×2 at 0.6955 0.5000 0.5323
O ×2 at 0.9412 0.5000 0.4225
O ×2 at 0.6959 0.0000 0.2849
O ×2 at 0.9449 0.0000 0.1425
O ×2 at 0.6956 0.5000 0.0447
O ×2 at 0.9464 0.5000 0.9057
Volume 262.5 Å³ per formula unit, formation energy −1355 kcal/mol

Gd2GaNbO7
Space group Imma (No. 74), 44 atoms in the conventional cell
Cell: a = 7.138 Å, b = 7.318 Å, c = 10.237 Å
Gd ×4 at 0.7500 0.2500 0.2500
Gd ×4 at 0.0000 0.5000 0.0000
Nb ×4 at 0.0000 0.5000 0.5000
Ga ×4 at 0.7500 0.2500 0.7500
O ×4 at 0.0000 0.2500 0.1253
O ×4 at 0.5000 0.2500 0.0790
O ×4 at 0.0000 0.7500 0.1678
O ×16 at 0.2970 0.4575 0.8748
Volume 133.7 Å³ per formula unit, formation energy −816 kcal/mol